## Relaxed crystal structure (calculated, ±5 kJ/mol per atom)

### TbYRh2
Space group Fm-3m (No. 225), 16 atoms in the conventional cell
Cell: a = 6.803 Å
Tb ×4 at 0.0000 0.5000 0.5000; neighbours 8 Rh at 2.95 Å, 6 Y at 3.40 Å, 12 Tb at 4.81 Å
Y ×4 at 0.5000 0.5000 0.5000; neighbours 8 Rh at 2.95 Å, 6 Tb at 3.40 Å
Rh ×8 at 0.7500 0.7500 0.7500; neighbours 4 Y at 2.95 Å, 4 Tb at 2.95 Å, 6 Rh at 3.40 Å
Volume 78.7 Å³ per formula unit, formation energy -319 kJ/mol